Crystal structure (computed, ±3 kJ/mol per atom)

MnO2
Space group Pmmn (No. 59), 6 atoms in the conventional cell, origin choice 2
Cell: a = 2.830 Å, b = 3.750 Å, c = 5.785 Å
Mn ×2 at 0.7500 0.7500 0.6637
O ×2 at 0.7500 0.2500 0.5840
O ×2 at 0.7500 0.2500 0.1470
Volume 30.7 Å³ per formula unit, formation energy −483 kJ/mol